Numbers of F neighbours of Ge, 57 sites with F alone (calculated, machine-learned potential)

neighbours,share
6,60%
3,21%
4,16%
other,4%

* * *

Mixtures of solids and their lowest-energy products at 0 K

16 GeF2 + 8 CeF4 -> Ge + 8 CeF3 + 5 Ge3F8   -1084 ± 80 kJ/mol
DyBr3 + RhBr3: no products of lower energy found
2 NaF + Eu -> 2 Na + EuF2   -53 ± 10 kJ/mol
Li2Se + In2Se3 -> 2 LiInSe2   -61 ± 20 kJ/mol

* * *

GeF2 + Zn -> Ge + ZnF2
Formation energies (kJ/mol): GeF2 -626.4; Zn 0.0; Ge 0.0; ZnF2 -772.5.
ΔE = 1×(0.0) + 1×(-772.5) − 1×(-626.4) − 1×(0.0) ≈ -146 ± 8 kJ/mol

Ac2S3 + 3 Nd -> 2 Ac + 3 NdS
Formation energies (kJ/mol): Ac2S3 -1200; Nd 0; Ac 0; NdS -458.
ΔE = 2×(0) + 3×(-458) − 1×(-1200) − 3×(0) = -174 ± 70 kJ/mol

NiI2 + SrI2: no products of lower energy found

TiO2 + Ir: no products of lower energy found